Crystal structures of SrU2As2O20 (computed, machine-learned potential, ±16 kJ/mol)

A) Pc, 392.5 Å³ per formula unit, energy above the lowest 0.0 kJ/mol
   Sr: 8 O at 2.50–2.83 Å
   U: 6 O at 1.78–2.34 Å
   As: 4 O at 1.67–1.71 Å
   O: 0 to 1 U at 1.78–2.34 Å, 0 to 1 Sr at 2.50–2.83 Å, 0 to 1 As at 1.67–1.71 Å, 0 to 2 O at 1.20–1.28 Å
B) P2/c, 388.1 Å³ per formula unit, energy above the lowest 122.8 kJ/mol
   Sr: 8 O at 2.58–2.93 Å
   U: 6 O at 1.79–2.34 Å
   As: 4 O at 1.67–1.70 Å
   O: 0 to 1 U at 1.79–2.34 Å, 0 to 1 Sr at 2.58–2.93 Å, 0 to 1 As at 1.67–1.70 Å, 0 to 1 O at 1.20 Å

Crystal structures of UAs2 (±0.5 kcal/mol)

1) Pnma, 64.3 Å³ per formula unit, energy above the lowest 3.2 kcal/mol
   U: 9 As at 2.90–3.05 Å, 6 U at 3.86–4.45 Å
   As: 2 As at 2.58 Å, 4 U at 2.96–3.00 Å
   As: 5 U at 2.90–3.05 Å

2) P4/nmm, 63.1 Å³ per formula unit, energy above the lowest 0.0 kcal/mol
   U: 9 As at 2.86–3.02 Å, 8 U at 3.94–4.52 Å
   As: 4 As at 2.79 Å, 4 U at 3.02 Å
   As: 5 U at 2.86–2.91 Å

Crystal structures of Bi4UAs2O16 (±7 meV/atom)

A) P-1, 354.9 Å³ per formula unit, relative energy 2 meV/atom
   U: 6 O at 1.80–2.28 Å
   Bi: 7 O at 1.99–2.81 Å
   As: 4 O at 1.66–1.72 Å
   O: 0 to 1 U at 1.80–2.28 Å, 0 to 4 Bi at 1.99–2.81 Å, 0 to 1 As at 1.66–1.72 Å

B) Pca2_1, 370.2 Å³ per formula unit, relative energy 0 meV/atom
   U: 6 O at 1.77–2.30 Å
   Bi: 5 to 7 O at 1.98–2.79 Å
   As: 4 O at 1.65–1.73 Å
   O: 0 to 1 U at 1.77–2.30 Å, 0 to 3 Bi at 1.98–2.79 Å, 0 to 1 As at 1.65–1.73 Å

Relaxed crystal structure (±0.07 eV per atom)

UAs2
Space group Pnma (No. 62), 12 atoms in the conventional cell
Cell: a = 7.058 Å, b = 3.858 Å, c = 9.447 Å
U ×4 at 0.2020 0.7500 0.1490; neighbours 9 As at 2.90–3.05 Å, 6 U at 3.86–4.45 Å
As ×4 at 0.1039 0.7500 0.4538; neighbours 2 As at 2.58 Å, 4 U at 2.96–3.00 Å
As ×4 at 0.1033 0.7500 0.8344; neighbours 5 U at 2.90–3.05 Å
Volume 64.3 Å³ per formula unit, formation energy -2.68 eV per formula unit

Relaxed crystal structure (±0.04 eV/atom)

### RbAuUSe3
Space group Cmcm (No. 63), 24 atoms in the conventional cell
Cell: a = 4.150 Å, b = 15.025 Å, c = 10.649 Å
Rb ×4 at 0.5000 0.2495 0.7500; neighbours 8 Se at 3.41–3.62 Å
U ×4 at 0.5000 0.5000 0.5000; neighbours 6 Se at 2.86 Å
Au ×4 at 0.0000 0.4589 0.7500; neighbours 4 Se at 2.56–2.65 Å
Se ×8 at 0.0000 0.3721 0.5434; neighbours 1 Au at 2.56 Å, 2 U at 2.87 Å, 3 Rb at 3.54–3.62 Å
Se ×4 at 0.0000 0.0691 0.7500; neighbours 2 Au at 2.65 Å, 2 U at 2.86 Å, 2 Rb at 3.41 Å
Volume 166.0 Å³ per formula unit, formation energy -1.239 eV/atom

Crystal structures of UAuGe (±0.5 kcal/mol)

a) P6_3/mmc, 63.2 Å³ per formula unit, relative energy 0.0 kcal/mol; a = 4.370 Å, c = 15.293 Å
   U (0.000, 0.000, 0.250): 6 Au at 3.02 Å, 6 Ge at 3.29 Å, 8 U at 3.82–4.37 Å
   U (0.000, 0.000, 0.000): 6 Ge at 3.05 Å, 6 Au at 3.32 Å, 8 U at 3.82–4.37 Å
   Ge (0.667, 0.333, 0.388): 3 Au at 2.56 Å, 6 U at 3.05–3.29 Å
   Au (0.667, 0.333, 0.641): 3 Ge at 2.56 Å, 6 U at 3.02–3.32 Å, 1 Au at 3.32 Å

b) C2/m, 61.1 Å³ per formula unit, relative energy 1.2 kcal/mol; a = 10.510 Å, b = 4.341 Å, c = 6.959 Å, β = 129.7 °
   U (0.448, 0.000, 0.699): 6 Ge at 3.02–3.55 Å, 6 Au at 3.09–3.35 Å, 6 U at 3.58–4.34 Å
   Ge (0.159, 0.000, 0.696): 3 Au at 2.61–2.76 Å, 1 Ge at 2.64 Å, 6 U at 3.02–3.55 Å
   Au (0.335, 0.500, 0.900): 3 Ge at 2.61–2.76 Å, 1 Au at 2.80 Å, 6 U at 3.09–3.35 Å